Lowest-energy products of mixtures of solids, 0 K (calculated)

Tb2Te3 + 2 Dy ⟶ Tb + 2 DyTe + TbTe   -29 ± 6 kcal/mol
5 NiF2 + 27 GeF2 ⟶ 8 Ge3F8 + Ni5Ge3   -78 ± 7 kcal/mol
BeF2 + IrF4: no products of lower energy found
ThF4 + Bi: no products of lower energy found
ZrS2 + Cr2S3: no products of lower energy found
CsBr + ZrBr4: no products of lower energy found
ZrTe2 + 4 Ir ⟶ IrTe2 + ZrIr3   -21 ± 6 kcal/mol
TcF4 + PtF4: no products of lower energy found
AsCl3 + CdCl2: no products of lower energy found
3 PrN + 2 Si3N4 ⟶ Pr3Si6N11   -53 ± 16 kcal/mol

* * *

HoBr3 + IrBr3: no products of lower energy found
2 Ag2S + Mo ⟶ 4 Ag + MoS2   -218 ± 20 kJ/mol
3 CuBr2 + 2 Ce ⟶ 3 Cu + 2 CeBr3   -1357 ± 20 kJ/mol

* * *

ThSe2 + GeSe2: no products of lower energy found

K2Se + W: no products of lower energy found

ScCl3 + Pb: no products of lower energy found

InI3 + NiI2: no products of lower energy found

CsCl + Gd: no products of lower energy found

3 FeSe + 2 Y ⟶ 3 Fe + Y2Se3
Formation energies (eV): FeSe -0.588; Y 0.000; Fe 0.000; Y2Se3 -10.983.
ΔE = 3×(0.000) + 1×(-10.983) − 3×(-0.588) − 2×(0.000) ≈ -9.22 ± 0.3 eV

* * *

Hf3N4 + GdN: no products of lower energy found
HoCl3 + Mo: no products of lower energy found
Er2O3 + Tl2O3: no products of lower energy found
In2O3 + Tc: no products of lower energy found
CaBr2 + Sn: no products of lower energy found
CsF + Ni: no products of lower energy found
SrBr2 + Tc: no products of lower energy found
3 WO2 + 4 Y ⟶ 3 W + 2 Y2O3   -2068 ± 20 kJ/mol

* * *

3 CdTe + 2 Tm = 3 Cd + Tm2Te3   -4.92 ± 0.3 eV
LuI3 + ZrI4: no products of lower energy found
Eu2O3 + Li2O: no products of lower energy found
BF3 + ScF3: no products of lower energy found
LuBr3 + 3 Na = Lu + 3 NaBr   -3.08 ± 0.14 eV
LiI + IrI3: no products of lower energy found

* * *

LuN + Ho: no products of lower energy found
3 CeSe2 + 2 U = Ce3Se4 + 2 USe   -362 ± 40 kJ/mol
RuO2 + 2 Ca = Ru + 2 CaO   -960 ± 10 kJ/mol
MnO2 + 2 SrO = Sr2MnO4   -143 ± 11 kJ/mol